# Relaxed crystal structures (computed, ±5 kJ/mol per atom)

Mg14FeSb
Space group P-6m2 (No. 187), 16 atoms in the conventional cell
Cell: a = 6.284 Å, c = 10.098 Å
Mg ×3 at 0.9968 0.4984 0.0000; neighbours 10 Mg at 3.04–3.17 Å, 2 Fe at 3.14 Å
Mg ×3 at 0.0003 0.5001 0.5000; neighbours 10 Mg at 3.10–3.20 Å, 2 Sb at 3.14 Å
Mg ×6 at 0.1637 0.8363 0.2400; neighbours 1 Fe at 3.01 Å, 10 Mg at 3.04–3.20 Å, 1 Sb at 3.17 Å
Mg ×2 at 0.6667 0.3333 0.2514; neighbours 12 Mg at 3.10–3.14 Å
Fe ×1 at 0.0000 0.0000 0.0000; neighbours 12 Mg at 3.01–3.14 Å
Sb ×1 at 0.0000 0.0000 0.5000; neighbours 12 Mg at 3.14–3.17 Å
Volume 345.3 Å³ per formula unit, formation energy 45 kJ/mol
Same arrangement of atoms: RbMg14Bi, Mg14ZnAl, CaMg14Co, KMg14Cr

Mg6FeSi
Space group Amm2 (No. 38), 16 atoms in the conventional cell
Cell: a = 4.776 Å, b = 6.085 Å, c = 10.431 Å
Mg ×4 at 0.5000 0.2556 0.0872; neighbours 2 Fe at 2.88–3.16 Å, 8 Mg at 2.97–3.11 Å, 2 Si at 2.97 Å
Mg ×2 at 0.5000 0.5000 0.8349; neighbours 10 Mg at 2.96–3.02 Å, 2 Fe at 3.04 Å
Mg ×4 at 0.0000 0.2395 0.9107; neighbours 1 Si at 2.82 Å, 8 Mg at 2.91–3.17 Å, 2 Fe at 2.94 Å
Mg ×2 at 0.0000 0.5000 0.6674; neighbours 10 Mg at 2.96–3.05 Å, 2 Si at 3.04 Å
Fe ×2 at 0.5000 0.5000 0.3235; neighbours 2 Si at 2.83 Å, 10 Mg at 2.88–3.16 Å
Si ×2 at 0.0000 0.5000 0.1787; neighbours 8 Mg at 2.82–3.04 Å, 2 Fe at 2.83 Å
Volume 151.6 Å³ per formula unit, formation energy 121 kJ/mol

Mg14FeSn
Space group Amm2 (No. 38), 32 atoms in the conventional cell
Cell: a = 10.150 Å, b = 6.278 Å, c = 10.847 Å
Mg ×2 at 0.5000 0.5000 0.8337; neighbours 12 Mg at 3.12–3.19 Å
Mg ×2 at 0.5000 0.0000 0.8342; neighbours 12 Mg at 3.11–3.23 Å
Mg ×4 at 0.0000 0.2500 0.5871; neighbours 8 Mg at 3.06–3.14 Å, 2 Sn at 3.08–3.19 Å, 2 Fe at 3.09–3.18 Å
Mg ×4 at 0.5000 0.2515 0.5820; neighbours 12 Mg at 3.10–3.22 Å
Mg ×8 at 0.2384 0.2434 0.4144; neighbours 1 Fe at 3.00 Å, 1 Sn at 3.04 Å, 10 Mg at 3.06–3.23 Å
Mg ×4 at 0.2430 0.5000 0.6699; neighbours 1 Fe at 3.03 Å, 11 Mg at 3.06–3.21 Å
Mg ×4 at 0.2524 0.0000 0.6653; neighbours 11 Mg at 3.10–3.15 Å, 1 Sn at 3.13 Å
Fe ×2 at 0.0000 0.5000 0.8326; neighbours 10 Mg at 3.00–3.18 Å, 2 Sn at 3.14 Å
Sn ×2 at 0.0000 0.0000 0.8310; neighbours 10 Mg at 3.04–3.19 Å, 2 Fe at 3.14 Å
Volume 345.6 Å³ per formula unit, formation energy 70 kJ/mol

SrMg14Fe
Space group P-6m2 (No. 187), 16 atoms in the conventional cell
Cell: a = 6.493 Å, c = 10.303 Å
Sr ×1 at 0.6667 0.3333 0.5000; neighbours 12 Mg at 3.25–3.36 Å
Mg ×3 at 0.6568 0.8284 0.0000; neighbours 10 Mg at 3.03–3.34 Å, 2 Fe at 3.25 Å
Mg ×3 at 0.6820 0.8410 0.5000; neighbours 10 Mg at 3.10–3.40 Å, 2 Sr at 3.25 Å
Mg ×6 at 0.8308 0.1692 0.2280; neighbours 1 Fe at 2.99 Å, 10 Mg at 3.03–3.36 Å, 1 Sr at 3.36 Å
Mg ×2 at 0.3333 0.6667 0.2619; neighbours 12 Mg at 3.14–3.27 Å
Fe ×1 at 0.6667 0.3333 0.0000; neighbours 12 Mg at 2.99–3.25 Å
Volume 376.2 Å³ per formula unit, formation energy 194 kJ/mol
Same arrangement of atoms: BaMg14W, Mg14NbBi, SrMg14Y, LiMg14Cd

---

# Relaxed crystal structure (±0.05 eV per atom)

SrMg6Fe
Space group Amm2 (No. 38), 16 atoms in the conventional cell
Cell: a = 4.835 Å, b = 6.266 Å, c = 13.174 Å
Sr ×2 at 0.5000 0.0000 0.7076; neighbours 14 Mg at 3.28–4.17 Å, 2 Fe at 3.33 Å, 2 Sr at 4.83 Å
Mg ×4 at 0.0000 0.7511 0.5574; neighbours 1 Fe at 2.80 Å, 6 Mg at 2.97–3.15 Å, 2 Sr at 3.49 Å
Mg ×2 at 0.0000 0.5000 0.8080; neighbours 6 Mg at 3.28–3.33 Å, 2 Fe at 3.28 Å, 4 Sr at 4.17 Å
Mg ×4 at 0.5000 0.2500 0.9267; neighbours 2 Fe at 2.94 Å, 7 Mg at 2.97–3.28 Å, 2 Sr at 3.29–4.02 Å
Mg ×2 at 0.5000 0.5000 0.6340; neighbours 8 Mg at 3.06–3.33 Å, 2 Sr at 3.28 Å
Fe ×2 at 0.0000 0.0000 0.8817; neighbours 8 Mg at 2.80–3.28 Å, 2 Sr at 3.33 Å
Volume 199.5 Å³ per formula unit, formation energy 1.77 eV per formula unit